Crystal structures (computed, ±0.7 kcal/mol per atom)

Ba2SiSe4
Space group P2_1/m (No. 11), 14 atoms in the conventional cell
Cell: a = 6.859 Å, b = 6.986 Å, c = 9.127 Å, β = 109.16 °
Ba ×2 at 0.7938 0.2500 0.5805; neighbours 8 Se at 3.28–3.58 Å
Ba ×2 at 0.7094 0.2500 0.0427; neighbours 9 Se at 3.20–3.70 Å
Si ×2 at 0.2992 0.2500 0.2141; neighbours 4 Se at 2.25–2.28 Å
Se ×4 at 0.5105 0.9947 0.2761; neighbours 1 Si at 2.25 Å, 4 Ba at 3.28–3.39 Å
Se ×2 at 0.8569 0.7500 0.0479; neighbours 1 Si at 2.28 Å, 5 Ba at 3.34–3.70 Å
Se ×2 at 0.9110 0.7500 0.6394; neighbours 1 Si at 2.27 Å, 4 Ba at 3.20–3.58 Å
Volume 206.5 Å³ per formula unit, formation energy -278 kcal/mol

---

BaSm2Se4
Space group Pnma (No. 62), 28 atoms in the conventional cell
Cell: a = 12.687 Å, b = 4.254 Å, c = 15.256 Å
Ba ×4 at 0.7559 0.7500 0.3382; neighbours 8 Se at 3.31–3.53 Å
Sm ×4 at 0.4278 0.7500 0.3919; neighbours 6 Se at 2.87–2.92 Å
Sm ×4 at 0.4224 0.7500 0.8982; neighbours 6 Se at 2.86–2.93 Å
Se ×4 at 0.2096 0.7500 0.8279; neighbours 3 Sm at 2.90 Å, 2 Ba at 3.34 Å
Se ×4 at 0.1312 0.7500 0.5229; neighbours 3 Sm at 2.91–2.93 Å, 2 Ba at 3.33 Å
Se ×4 at 0.5190 0.7500 0.2172; neighbours 3 Sm at 2.86–2.91 Å, 2 Ba at 3.44–3.53 Å
Se ×4 at 0.4182 0.7500 0.5797; neighbours 3 Sm at 2.87–2.92 Å, 2 Ba at 3.31 Å
Volume 205.9 Å³ per formula unit, formation energy -366 kcal/mol

---

Ba6Sn6Se13
Space group P2_12_12_1 (No. 19), 100 atoms in the conventional cell
Cell: a = 9.269 Å, b = 12.335 Å, c = 26.763 Å
Ba ×4 at 0.5080 0.9005 0.2938; neighbours 7 Se at 3.26–3.52 Å
Ba ×4 at 0.0023 0.9143 0.2940; neighbours 7 Se at 3.21–3.51 Å
Ba ×4 at 0.4896 0.4204 0.3727; neighbours 7 Se at 3.22–3.77 Å
Ba ×4 at 0.9987 0.4049 0.3717; neighbours 7 Se at 3.22–3.61 Å
Ba ×4 at 0.0035 0.9323 0.4646; neighbours 8 Se at 3.24–4.03 Å
Ba ×4 at 0.5008 0.9285 0.4630; neighbours 8 Se at 3.29–3.72 Å
Sn ×4 at 0.2451 0.6690 0.2800; neighbours 5 Se at 2.61–3.55 Å
Sn ×4 at 0.2549 0.1586 0.3668; neighbours 5 Se at 2.61–3.37 Å
Sn ×4 at 0.7759 0.6706 0.2828; neighbours 5 Se at 2.60–3.54 Å
Sn ×4 at 0.7234 0.1763 0.3670; neighbours 5 Se at 2.60–3.49 Å
Sn ×4 at 0.2425 0.2732 0.4976; neighbours 6 Se at 2.63–3.36 Å
Sn ×4 at 0.7424 0.6618 0.4194; neighbours 4 Se at 2.50–2.55 Å
Se ×4 at 0.0113 0.6843 0.2170; neighbours 4 Sn at 2.75–3.35 Å, 3 Ba at 3.35–3.61 Å
Se ×4 at 0.2535 0.9616 0.2117; neighbours 1 Sn at 2.60 Å, 4 Ba at 3.26–3.32 Å
Se ×4 at 0.7549 0.9580 0.2111; neighbours 1 Sn at 2.61 Å, 4 Ba at 3.22–3.26 Å
Se ×4 at 0.4846 0.1884 0.4341; neighbours 4 Sn at 2.81–3.05 Å, 2 Ba at 3.30 Å
Se ×4 at 0.2539 0.9480 0.3750; neighbours 1 Sn at 2.61 Å, 4 Ba at 3.21–3.34 Å
Se ×4 at 0.7528 0.9675 0.3769; neighbours 1 Sn at 2.60 Å, 4 Ba at 3.27–3.33 Å
Se ×4 at 0.5070 0.6937 0.3760; neighbours 3 Sn at 2.50–3.55 Å, 3 Ba at 3.37–3.72 Å
Se ×4 at 0.5365 0.1789 0.2878; neighbours 4 Sn at 2.72–3.46 Å, 3 Ba at 3.45–3.77 Å
Se ×4 at 0.7501 0.4685 0.4525; neighbours 2 Sn at 2.54–3.27 Å, 4 Ba at 3.26–3.48 Å
Se ×4 at 0.0435 0.1858 0.4354; neighbours 4 Sn at 2.71–3.49 Å, 2 Ba at 3.22–3.24 Å
Se ×4 at 0.9679 0.6864 0.3660; neighbours 3 Sn at 2.55–3.46 Å, 3 Ba at 3.42–4.03 Å
Se ×4 at 0.2443 0.4667 0.4561; neighbours 1 Sn at 2.63 Å, 4 Ba at 3.24–3.44 Å
Se ×4 at 0.7546 0.7589 0.5017; neighbours 1 Sn at 2.51 Å, 4 Ba at 3.30–3.43 Å
Volume 765.0 Å³ per formula unit, formation energy -825 kcal/mol

---

Ba2SnSe5
Space group P2_12_12_1 (No. 19), 128 atoms in the conventional cell
Cell: a = 12.316 Å, b = 17.132 Å, c = 18.038 Å
Ba ×4 at 0.8641 0.6769 0.5031; neighbours 9 Se at 3.29–3.51 Å
Ba ×4 at 0.8591 0.6778 0.7545; neighbours 9 Se at 3.27–3.48 Å
Ba ×4 at 0.9961 0.9267 0.2440; neighbours 9 Se at 3.29–3.50 Å
Ba ×4 at 0.9909 0.9327 0.9950; neighbours 9 Se at 3.26–3.50 Å
Ba ×4 at 0.8667 0.6767 0.2523; neighbours 9 Se at 3.23–3.51 Å
Ba ×4 at 0.3675 0.8184 0.9967; neighbours 9 Se at 3.24–3.49 Å
Ba ×4 at 0.5047 0.0687 0.2466; neighbours 9 Se at 3.30–3.65 Å
Ba ×4 at 0.5055 0.0706 0.9945; neighbours 9 Se at 3.24–3.67 Å
Sn ×4 at 0.6850 0.8729 0.3717; neighbours 6 Se at 2.57–2.92 Å
Sn ×4 at 0.6813 0.8679 0.5740; neighbours 4 Se at 2.51–2.57 Å
Sn ×4 at 0.1789 0.6293 0.8297; neighbours 4 Se at 2.50–2.56 Å
Sn ×4 at 0.6513 0.8164 0.8618; neighbours 4 Se at 2.53–2.55 Å
Se ×4 at 0.8578 0.8263 0.8709; neighbours 1 Sn at 2.55 Å, 4 Ba at 3.30–3.44 Å
Se ×4 at 0.8619 0.8238 0.6247; neighbours 1 Sn at 2.52 Å, 4 Ba at 3.31–3.43 Å
Se ×4 at 0.5136 0.9260 0.8690; neighbours 1 Sn at 2.53 Å, 4 Ba at 3.34–3.45 Å
Se ×4 at 0.0076 0.5743 0.3781; neighbours 1 Sn at 2.51 Å, 4 Ba at 3.33–3.36 Å
Se ×4 at 0.8786 0.8156 0.3732; neighbours 1 Sn at 2.58 Å, 4 Ba at 3.23–3.34 Å
Se ×4 at 0.3576 0.6742 0.8808; neighbours 1 Sn at 2.51 Å, 4 Ba at 3.24–3.51 Å
Se ×4 at 0.9902 0.5742 0.6312; neighbours 1 Sn at 2.57 Å, 4 Ba at 3.27–3.33 Å
Se ×4 at 0.1205 0.7382 0.7425; neighbours 2 Sn at 2.54–2.92 Å, 3 Ba at 3.37–3.65 Å
Se ×4 at 0.6893 0.6022 0.6284; neighbours 1 Se at 2.38 Å, 4 Ba at 3.31–3.37 Å
Se ×4 at 0.0075 0.5747 0.8835; neighbours 1 Sn at 2.50 Å, 4 Ba at 3.32–3.45 Å
Se ×4 at 0.7396 0.9767 0.2612; neighbours 2 Sn at 2.56–2.75 Å, 2 Ba at 3.29–3.31 Å
Se ×4 at 0.1213 0.7372 0.5192; neighbours 2 Sn at 2.57–2.84 Å, 3 Ba at 3.34–3.67 Å
Se ×4 at 0.6902 0.6029 0.8851; neighbours 1 Se at 2.44 Å, 4 Ba at 3.33–3.40 Å
Se ×4 at 0.6890 0.6070 0.3794; neighbours 1 Se at 2.37 Å, 4 Ba at 3.33–3.39 Å
Se ×4 at 0.7401 0.9748 0.4824; neighbours 2 Sn at 2.57–2.74 Å, 2 Ba at 3.24–3.26 Å
Se ×4 at 0.3104 0.1087 0.3733; neighbours 1 Se at 2.37 Å, 4 Ba at 3.35–3.38 Å
Se ×4 at 0.7488 0.4968 0.5525; neighbours 2 Se at 2.37 Å, 4 Ba at 3.48–3.51 Å
Se ×4 at 0.7501 0.4977 0.8042; neighbours 2 Se at 2.37–2.44 Å, 4 Ba at 3.45–3.50 Å
Se ×4 at 0.6125 0.7385 0.9778; neighbours 1 Sn at 2.53 Å, 3 Ba at 3.32 Å
Se ×4 at 0.6112 0.7505 0.7393; neighbours 1 Sn at 2.53 Å, 3 Ba at 3.26–3.36 Å
Volume 237.9 Å³ per formula unit, formation energy -269 kcal/mol

---

Ba2SnSe5
Space group P2_1/c (No. 14), 32 atoms in the conventional cell
Cell: a = 9.383 Å, b = 8.788 Å, c = 12.534 Å, β = 113.30 °
Ba ×4 at 0.0802 0.3620 0.3248; neighbours 9 Se at 3.25–3.58 Å
Ba ×4 at 0.5383 0.8737 0.3464; neighbours 10 Se at 3.28–4.08 Å
Sn ×4 at 0.1604 0.7086 0.0177; neighbours 5 Se at 2.50–3.45 Å
Se ×4 at 0.1006 0.1764 0.0962; neighbours 1 Sn at 2.51 Å, 4 Ba at 3.35–3.62 Å
Se ×4 at 0.2145 0.9910 0.3963; neighbours 1 Sn at 2.50 Å, 4 Ba at 3.25–3.49 Å
Se ×4 at 0.2372 0.6281 0.2251; neighbours 1 Sn at 2.51 Å, 4 Ba at 3.26–3.47 Å
Se ×4 at 0.3573 0.9301 0.0585; neighbours 1 Se at 2.39 Å, 1 Sn at 2.59 Å, 3 Ba at 3.36–4.08 Å
Se ×4 at 0.5564 0.7425 0.1002; neighbours 1 Se at 2.39 Å, 4 Ba at 3.28–3.49 Å, 1 Sn at 3.45 Å
Volume 237.3 Å³ per formula unit, formation energy -267 kcal/mol

---

Ba7Sn3Se13
Space group Pnma (No. 62), 92 atoms in the conventional cell
Cell: a = 12.682 Å, b = 24.839 Å, c = 9.156 Å
Ba ×8 at 0.8427 0.3444 0.4000; neighbours 9 Se at 3.18–4.25 Å
Ba ×8 at 0.5239 0.6583 0.4129; neighbours 8 Se at 3.29–3.78 Å
Ba ×8 at 0.8134 0.5311 0.3801; neighbours 9 Se at 3.32–3.60 Å
Ba ×4 at 0.6441 0.2500 0.1035; neighbours 8 Se at 3.24–3.78 Å
Sn ×8 at 0.5481 0.4495 0.3032; neighbours 4 Se at 2.51–2.52 Å
Sn ×4 at 0.2422 0.7500 0.3063; neighbours 4 Se at 2.47–2.53 Å
Se ×8 at 0.7172 0.3332 0.8295; neighbours 1 Sn at 2.47 Å, 5 Ba at 3.38–4.25 Å
Se ×8 at 0.6652 0.0715 0.5162; neighbours 1 Sn at 2.51 Å, 4 Ba at 3.25–3.49 Å
Se ×8 at 0.5786 0.9598 0.1876; neighbours 1 Sn at 2.52 Å, 5 Ba at 3.43–4.02 Å
Se ×8 at 0.8578 0.4286 0.1390; neighbours 1 Sn at 2.52 Å, 4 Ba at 3.18–3.42 Å
Se ×4 at 0.1509 0.2500 0.0366; neighbours 1 Sn at 2.51 Å, 5 Ba at 3.30–3.43 Å
Se ×4 at 0.4537 0.2500 0.8590; neighbours 1 Sn at 2.53 Å, 5 Ba at 3.29–3.51 Å
Se ×4 at 0.8951 0.2500 0.1688; neighbours 6 Ba at 3.23–3.78 Å
Se ×8 at 0.9078 0.6208 0.6156; neighbours 1 Sn at 2.51 Å, 4 Ba at 3.28–4.20 Å
Volume 721.0 Å³ per formula unit, formation energy -893 kcal/mol


Crystal structure (±3 kJ/mol per atom)

BaSn32Se32
Space group P1 (No. 1), 65 atoms in the conventional cell
Cell: a = 11.580 Å, b = 12.274 Å, c = 12.354 Å, α = 94.91 °, β = 91.11 °, γ = 90.26 °
Ba: neighbours 7 Se at 3.24–3.61 Å
Sn: neighbours 4 to 6 Se at 2.66–3.59 Å, 0 to 1 Sn at 2.83 Å
Se: neighbours 4 to 7 Sn at 2.66–3.59 Å, 0 to 1 Ba at 3.24–3.61 Å
Volume 1749.1 Å³ per formula unit, formation energy -3168 kJ/mol